# Crystal structures (computed, machine-learned potential, ±3 kJ/mol per atom)

### V3N2O8
Space group P4bm (No. 100), 26 atoms in the conventional cell
Cell: a = 8.702 Å, c = 5.061 Å
V ×2 at 0.0000 0.0000 0.5422
V ×4 at 0.8584 0.3584 0.4672
N ×4 at 0.6927 0.1927 0.0429
O ×8 at 0.9317 0.2092 0.6323
O ×4 at 0.7800 0.2800 0.1584
O ×2 at 0.0000 0.5000 0.3948
O ×2 at 0.0000 0.0000 0.2284
Volume 191.6 Å³ per formula unit, formation energy -1614 kJ/mol

### V5N4O
Space group I4/m (No. 87), 20 atoms in the conventional cell
Cell: a = 6.585 Å, c = 4.083 Å
V ×8 at 0.3286 0.0964 0.0000
V ×2 at 0.5000 0.5000 0.0000
N ×8 at 0.2934 0.1122 0.5000
O ×2 at 0.0000 0.0000 0.0000
Volume 88.5 Å³ per formula unit, formation energy -1239 kJ/mol

---

# Polymorphs of V4N3 (±1.1 kcal/mol)

a) R-3m, 67.1 Å³ per formula unit, energy above the lowest 10.0 kcal/mol
   V: 6 N at 2.05–2.08 Å, 3 V at 2.78 Å
   V: 3 N at 1.97 Å, 6 V at 2.78–2.87 Å
   N: 6 V at 1.97–2.05 Å
   N: 6 V at 2.08 Å
b) I4/mmm, 66.3 Å³ per formula unit, energy above the lowest 0.0 kcal/mol
   V: 4 N at 2.00–2.04 Å, 8 V at 2.83–2.87 Å
   V: 5 N at 2.02 Å, 8 V at 2.83–2.87 Å
   N: 6 V at 2.00–2.04 Å
   N: 6 V at 2.02 Å

---

# Polymorphs of MnVN2 (±7 meV/atom)

A) Pna2_1, 47.4 Å³ per formula unit, energy above the lowest 0 meV/atom
   Mn: 4 N at 2.07–2.10 Å
   V: 4 N at 1.87 Å
   N: 2 V at 1.88 Å, 2 Mn at 2.08–2.10 Å
   N: 2 V at 1.87 Å, 2 Mn at 2.07 Å
B) R3m, 45.8 Å³ per formula unit, energy above the lowest 7 meV/atom
   Mn: 4 N at 2.00–2.05 Å
   V: 4 N at 1.78–1.93 Å
   N: 3 V at 1.93 Å, 1 Mn at 2.05 Å
   N: 1 V at 1.78 Å, 3 Mn at 2.00 Å

---

# Polymorphs of VNO2F2 (±0.9 kcal/mol)

A) P1, 91.1 Å³ per formula unit, relative energy 0.9 kcal/mol; a = 4.889 Å, b = 8.253 Å, c = 9.599 Å, α = 75.9 °, β = 76.6 °, γ = 82.5 °
   V: 2 to 4 O at 1.57–2.33 Å, 2 to 3 F at 1.75–2.19 Å, 0 to 1 V at 2.87 Å
   N: 0 to 1 O at 1.15 Å, 0 to 1 F at 1.33 Å
   O: 1 to 2 V at 1.57–2.33 Å, 0 to 1 N at 1.15 Å
   F: 0 to 2 V at 1.75–2.19 Å, 0 to 1 N at 1.33 Å

B) P1, 100.3 Å³ per formula unit, relative energy 0.0 kcal/mol; a = 5.583 Å, b = 7.583 Å, c = 9.860 Å, α = 89.9 °, β = 89.4 °, γ = 74.1 °
   V: 3 O at 1.57–2.28 Å, 2 F at 1.76–2.04 Å
   N: 0 to 1 O at 1.15 Å, 0 to 1 F at 1.32 Å
   O: 1 to 2 V at 1.57–2.28 Å, 0 to 1 N at 1.15 Å
   F: 0 to 2 V at 1.76–2.04 Å, 0 to 1 N at 1.32 Å

---

# Coordination of V by N alone, 94 crystal sites

4: share 67%. 6: share 12%. 5: share 11%. 3: share 9%. other: share 2%.

---

# Bond lengths by coordination number

bond,neighbours,"average length, median (Å)","average length, middle 80% (Å)",crystals,example
V–N,3,1.80,1.77–1.82,7,Sr3VN3
V–N,4,1.83,1.81–1.95,43,Mg4VN4
V–N,6,2.11,2.07–2.20,11,VC8N6

---

# Crystal structure (±0.03 eV per atom)

Na3Mg2V3O12
Space group C2/c (No. 15), 160 atoms in the conventional cell
Cell: a = 12.430 Å, b = 17.546 Å, c = 10.663 Å, β = 124.38 °
Na ×8 at 0.4346 0.8153 0.3695; neighbours 8 O at 2.39–2.70 Å
Na ×8 at 0.8061 0.9408 0.1308; neighbours 8 O at 2.37–2.79 Å
Na ×4 at 0.5000 0.8712 0.7500; neighbours 8 O at 2.44–2.78 Å
Na ×4 at 0.5000 0.6276 0.2500; neighbours 8 O at 2.35–2.69 Å
Mg ×4 at 0.2500 0.7500 0.5000; neighbours 6 O at 2.06–2.10 Å
Mg ×4 at 0.0000 0.5000 0.0000; neighbours 6 O at 2.05–2.14 Å
Mg ×4 at 0.5000 0.5000 0.0000; neighbours 6 O at 2.04–2.12 Å
Mg ×4 at 0.7500 0.7500 0.5000; neighbours 6 O at 2.04–2.15 Å
V ×8 at 0.8158 0.4471 0.1181; neighbours 4 O at 1.68–1.82 Å
V ×8 at 0.9450 0.8071 0.3832; neighbours 4 O at 1.67–1.80 Å
V ×8 at 0.7612 0.8695 0.7480; neighbours 4 O at 1.69–1.80 Å
O ×8 at 0.6045 0.8946 0.5809; neighbours 1 V at 1.80 Å, 1 Mg at 2.14 Å, 2 Na at 2.47–2.78 Å
O ×8 at 0.7360 0.8478 0.8839; neighbours 1 V at 1.69 Å, 1 Mg at 2.06 Å, 2 Na at 2.47–2.79 Å
O ×8 at 0.8700 0.0577 0.3047; neighbours 1 V at 1.70 Å, 1 Mg at 2.04 Å, 2 Na at 2.35–2.57 Å
O ×8 at 0.8571 0.4452 0.2993; neighbours 1 V at 1.70 Å, 1 Mg at 2.09 Å, 2 Na at 2.42–2.53 Å
O ×8 at 0.3239 0.7066 0.2125; neighbours 1 V at 1.69 Å, 1 Mg at 2.05 Å, 2 Na at 2.39–2.43 Å
O ×8 at 0.3614 0.8536 0.0885; neighbours 1 V at 1.82 Å, 1 Mg at 2.15 Å, 2 Na at 2.41–2.68 Å
O ×8 at 0.8101 0.8105 0.1997; neighbours 1 V at 1.71 Å, 1 Mg at 2.10 Å, 2 Na at 2.39–2.70 Å
O ×8 at 0.0051 0.9013 0.3880; neighbours 1 V at 1.80 Å, 1 Mg at 2.12 Å, 2 Na at 2.54–2.56 Å
O ×8 at 0.8928 0.4824 0.5894; neighbours 1 V at 1.70 Å, 1 Mg at 2.05 Å, 2 Na at 2.37–2.44 Å
O ×8 at 0.4043 0.7043 0.0071; neighbours 1 V at 1.67 Å, 1 Mg at 2.04 Å, 2 Na at 2.54–2.56 Å
O ×8 at 0.5547 0.7609 0.9186; neighbours 1 V at 1.69 Å, 1 Mg at 2.07 Å, 2 Na at 2.39–2.46 Å
O ×8 at 0.6543 0.5390 0.4947; neighbours 1 V at 1.68 Å, 1 Mg at 2.07 Å, 2 Na at 2.40–2.69 Å
Volume 239.9 Å³ per formula unit, formation energy −46.13 eV per formula unit

---

# Crystal structure (±0.03 eV/atom)

NaVS2
Space group R3m (No. 160), 12 atoms in the conventional cell
Cell: a = 3.537 Å, c = 19.912 Å
Na ×3; neighbours 6 S at 2.81–2.85 Å
V ×3; neighbours 6 S at 2.45 Å
S ×3; neighbours 3 V at 2.45 Å, 3 Na at 2.81 Å
S ×3; neighbours 3 V at 2.46 Å, 3 Na at 2.85 Å
Volume 71.9 Å³ per formula unit, formation energy -1.222 eV/atom
Same arrangement of atoms: LiHfS2, NaCoO2, LiZrS2

---

# Crystal structures

### Na4V2O7
Space group C2/c (No. 15), 208 atoms in the conventional cell
Cell: a = 15.314 Å, b = 5.705 Å, c = 32.302 Å, β = 94.97 °
Na ×4 at 0.0000 0.1854 0.2500
Na ×8 at 0.2387 0.3311 0.1047
Na ×8 at 0.3591 0.6820 0.9791
Na ×8 at 0.0109 0.1824 0.3499
Na ×8 at 0.3081 0.2753 0.6892
Na ×8 at 0.3975 0.2819 0.3724
Na ×8 at 0.0706 0.7778 0.4403
Na ×8 at 0.3726 0.7826 0.7686
Na ×4 at 0.2500 0.7500 0.5000
V ×8 at 0.4487 0.8006 0.4457
V ×8 at 0.0944 0.6987 0.3236
V ×8 at 0.1950 0.7499 0.6952
V ×8 at 0.1701 0.2739 0.4296
O ×8 at 0.2944 0.9496 0.5624
O ×8 at 0.4340 0.7328 0.0484
O ×8 at 0.4056 0.6490 0.4043
O ×8 at 0.1119 0.0549 0.1909
O ×8 at 0.4516 0.0394 0.7006
O ×8 at 0.2222 0.6826 0.7449
O ×8 at 0.3309 0.0081 0.3295
O ×8 at 0.2872 0.8653 0.6688
O ×8 at 0.0835 0.0704 0.7914
O ×8 at 0.4510 0.2590 0.1322
O ×8 at 0.0983 0.2106 0.0118
O ×8 at 0.3364 0.6904 0.1203
O ×8 at 0.2621 0.4153 0.5426
O ×8 at 0.0654 0.4112 0.5630
Volume 175.7 Å³ per formula unit, formation energy -2.352 eV/atom

### NaV6O15
Space group P1 (No. 1), 22 atoms in the conventional cell
Cell: a = 5.530 Å, b = 7.540 Å, c = 8.571 Å, α = 76.53 °, β = 71.97 °, γ = 70.14 °
Na ×1 at 0.8805 0.0108 0.5026
V ×1 at 0.1446 0.7908 0.1032
V ×1 at 0.3219 0.4251 0.4022
V ×1 at 0.1724 0.3501 0.1018
V ×1 at 0.7904 0.6364 0.9177
V ×1 at 0.6484 0.5916 0.6000
V ×1 at 0.7930 0.2270 0.8889
O ×1 at 0.9738 0.9947 0.0111
O ×1 at 0.0836 0.8213 0.2929
O ×1 at 0.9748 0.6250 0.0731
O ×1 at 0.4622 0.5412 0.4904
O ×1 at 0.3588 0.4777 0.1863
O ×1 at 0.4590 0.1905 0.0198
O ×1 at 0.4495 0.2016 0.4468
O ×1 at 0.0233 0.2436 0.2698
O ×1 at 0.9468 0.7413 0.7532
O ×1 at 0.5795 0.8176 0.5734
O ×1 at 0.4890 0.7952 0.9928
O ×1 at 0.6090 0.5114 0.8177
O ×1 at 0.9796 0.4882 0.5055
O ×1 at 0.9791 0.3699 0.9472
O ×1 at 0.8740 0.1630 0.7098
Volume 316.3 Å³ per formula unit, formation energy -2.319 eV/atom

### NaV2O4
Space group Pnma (No. 62), 28 atoms in the conventional cell
Cell: a = 9.014 Å, b = 2.939 Å, c = 10.552 Å
Na ×4 at 0.7553 0.2500 0.8489
V ×4 at 0.5659 0.7500 0.1095
V ×4 at 0.4186 0.2500 0.3941
O ×4 at 0.9858 0.7500 0.2127
O ×4 at 0.9234 0.2500 0.4255
O ×4 at 0.6106 0.2500 0.4811
O ×4 at 0.2200 0.2500 0.3523
Volume 69.9 Å³ per formula unit, formation energy -2.467 eV/atom

### Na3V5O10
Space group P-1 (No. 2), 36 atoms in the conventional cell
Cell: a = 7.085 Å, b = 7.861 Å, c = 8.151 Å, α = 110.82 °, β = 92.62 °, γ = 104.63 °
Na ×2 at 0.2503 0.7516 0.7504
Na ×2 at 0.6545 0.5464 0.1495
Na ×2 at 0.1539 0.0503 0.6515
V ×1 at 0.0000 0.0000 0.0000
V ×1 at 0.5000 0.5000 0.5000
V ×2 at 0.3963 0.7953 0.3908
V ×2 at 0.8996 0.2971 0.8938
V ×2 at 0.6973 0.9002 0.7030
V ×2 at 0.1943 0.4009 0.2038
O ×2 at 0.4464 0.3376 0.2583
O ×2 at 0.9503 0.8384 0.7581
O ×2 at 0.8561 0.7728 0.0486
O ×2 at 0.3627 0.2738 0.5521
O ×2 at 0.5454 0.0335 0.3595
O ×2 at 0.0430 0.5297 0.8522
O ×2 at 0.2670 0.5789 0.4518
O ×2 at 0.7667 0.0768 0.9496
O ×2 at 0.8409 0.1240 0.6456
O ×2 at 0.3526 0.6323 0.1549
Volume 203.0 Å³ per formula unit, formation energy -2.417 eV/atom

### Na3VO4
Space group Pmn2_1 (No. 31), 16 atoms in the conventional cell
Cell: a = 7.029 Å, b = 6.070 Å, c = 5.506 Å
Na ×2 at 0.0000 0.1543 0.4876
Na ×4 at 0.2445 0.3253 0.9895
V ×2 at 0.0000 0.8232 0.0007
O ×2 at 0.0000 0.0925 0.9035
O ×2 at 0.0000 0.8194 0.3106
O ×4 at 0.2022 0.6899 0.9016
Volume 117.5 Å³ per formula unit, formation energy -2.304 eV/atom

### NaVO3
Space group C2/c (No. 15), 40 atoms in the conventional cell
Cell: a = 10.574 Å, b = 9.339 Å, c = 5.882 Å, β = 109.30 °
Na ×4 at 0.5000 0.4140 0.2500
Na ×4 at 0.5000 0.7924 0.2500
V ×8 at 0.2915 0.0910 0.2650
O ×8 at 0.6469 0.0047 0.4530
O ×8 at 0.6445 0.2517 0.1749
O ×8 at 0.8737 0.1025 0.3345
Volume 68.5 Å³ per formula unit, formation energy -2.404 eV/atom

---

# Polymorphs of NaV6O15 (±3 kcal/mol)

A) P1, 316.3 Å³ per formula unit, relative energy 35.8 kcal/mol
   Na: 6 O at 2.31–2.61 Å
   V: 4 to 5 O at 1.59–2.31 Å
   O: 1 to 3 V at 1.59–2.31 Å, 0 to 1 Na at 2.31–2.61 Å
B) Cm, 258.9 Å³ per formula unit, relative energy 8.6 kcal/mol
   Na: 8 O at 2.35–2.98 Å
   V: 5 to 6 O at 1.58–2.70 Å
   O: 1 to 4 V at 1.58–2.70 Å, 0 to 2 Na at 2.35–2.98 Å
C) P1, 260.0 Å³ per formula unit, relative energy 0.0 kcal/mol
   Na: 7 O at 2.38–2.61 Å
   V: 6 O at 1.59–2.71 Å
   O: 1 to 4 V at 1.59–2.71 Å, 0 to 2 Na at 2.38–2.61 Å
D) Cm, 259.2 Å³ per formula unit, relative energy 1.5 kcal/mol
   Na: 7 O at 2.41–2.56 Å
   V: 6 O at 1.58–2.70 Å
   O: 1 to 4 V at 1.58–2.70 Å, 0 to 2 Na at 2.41–2.56 Å